Relaxed crystal structures (calculated, from a machine-learned potential, ±5 kJ/mol per atom)

### Sr4LaMn5O13
Space group Pm (No. 6), 23 atoms in the conventional cell
Cell: a = 8.655 Å, b = 3.776 Å, c = 8.684 Å, β = 90.72 °
Sr ×1 at 0.6871 0.5000 0.1024
Sr ×1 at 0.3129 0.5000 0.8988
Sr ×1 at 0.1111 0.5000 0.2917
Sr ×1 at 0.8884 0.5000 0.7063
La ×1 at 0.5007 0.5000 0.5006
Mn ×1 at 0.3954 0.0000 0.1987
Mn ×1 at 0.6046 0.0000 0.8031
Mn ×1 at 0.8049 0.0000 0.3932
Mn ×1 at 0.1960 0.0000 0.6044
Mn ×1 at 0.0002 0.0000 0.9992
O ×1 at 0.5849 0.0000 0.3118
O ×1 at 0.4137 0.0000 0.6885
O ×1 at 0.8331 0.5000 0.4086
O ×1 at 0.1671 0.5000 0.5872
O ×1 at 0.4966 0.0000 0.0089
O ×1 at 0.9130 0.0000 0.1989
O ×1 at 0.0878 0.0000 0.7985
O ×1 at 0.1971 0.0000 0.0893
O ×1 at 0.8032 0.0000 0.9112
O ×1 at 0.2857 0.0000 0.4049
O ×1 at 0.7181 0.0000 0.5896
O ×1 at 0.3972 0.5000 0.2106
O ×1 at 0.6014 0.5000 0.7935
Volume 283.8 Å³ per formula unit, formation energy -5930 kJ/mol

---

### K2PdC4N4S4
Space group P2_1/c (No. 14), 30 atoms in the conventional cell
Cell: a = 4.178 Å, b = 12.714 Å, c = 11.119 Å, β = 98.05 °
K ×4 at 0.2756 0.3553 0.4720
Pd ×2 at 0.0000 0.0000 0.5000
C ×4 at 0.2381 0.8452 0.2947
C ×4 at 0.0372 0.9247 0.7753
S ×4 at 0.8519 0.3355 0.0641
S ×4 at 0.7817 0.5966 0.1486
N ×4 at 0.1969 0.5636 0.3696
N ×4 at 0.3015 0.6531 0.6957
Volume 292.4 Å³ per formula unit, formation energy -242 kJ/mol

---

### KSrBP2O8
Space group Cc (No. 9), 52 atoms in the conventional cell
Cell: a = 9.922 Å, b = 10.005 Å, c = 8.394 Å, β = 123.06 °
K ×4 at 0.5455 0.0829 0.2302
Sr ×4 at 0.4488 0.6968 0.2456
B ×4 at 0.6288 0.3508 0.5066
P ×4 at 0.7998 0.8476 0.2575
P ×4 at 0.1998 0.9304 0.2423
O ×4 at 0.6997 0.8242 0.3401
O ×4 at 0.8069 0.9905 0.2104
O ×4 at 0.3779 0.9211 0.3267
O ×4 at 0.6076 0.3186 0.1052
O ×4 at 0.4708 0.2868 0.4009
O ×4 at 0.7437 0.7592 0.0772
O ×4 at 0.1637 0.9421 0.4015
O ×4 at 0.1320 0.0723 0.1559
Volume 174.6 Å³ per formula unit, formation energy -3596 kJ/mol

---

### Cs2YSi4O10F
Space group Pnma (No. 62), 144 atoms in the conventional cell
Cell: a = 22.300 Å, b = 8.826 Å, c = 11.918 Å
Cs ×4 at 0.5153 0.2500 0.5479
Cs ×4 at 0.5432 0.2500 0.9433
Cs ×4 at 0.7364 0.2500 0.1226
Cs ×4 at 0.7717 0.7500 0.1776
Y ×8 at 0.1499 0.5000 0.1000
Si ×8 at 0.3089 0.4313 0.0908
Si ×8 at 0.8833 0.4295 0.6178
Si ×8 at 0.5182 0.0720 0.2464
Si ×8 at 0.8877 0.0686 0.1930
O ×8 at 0.8335 0.4610 0.2824
O ×8 at 0.1622 0.5249 0.2864
O ×8 at 0.8611 0.4921 0.4952
O ×8 at 0.4472 0.5318 0.6423
O ×8 at 0.9509 0.0010 0.6340
O ×8 at 0.4495 0.0065 0.2482
O ×4 at 0.8945 0.2500 0.1743
O ×8 at 0.6272 0.4817 0.5809
O ×8 at 0.7521 0.0178 0.9289
O ×4 at 0.3020 0.2500 0.0715
O ×4 at 0.4861 0.7500 0.7830
O ×4 at 0.6053 0.7500 0.1051
F ×4 at 0.1607 0.2500 0.1102
F ×4 at 0.1405 0.7500 0.0868
Volume 293.2 Å³ per formula unit, formation energy -5694 kJ/mol

---

### KAsSe3O
Space group Cc (No. 9), 48 atoms in the conventional cell
Cell: a = 19.764 Å, b = 5.399 Å, c = 11.098 Å, β = 90.85 °
K ×4 at 0.0711 0.5172 0.8804
K ×4 at 0.4259 0.0049 0.6326
As ×4 at 0.1895 0.0439 0.6511
As ×4 at 0.3130 0.4813 0.8644
Se ×4 at 0.1861 0.4838 0.6226
Se ×4 at 0.3135 0.0347 0.8907
Se ×4 at 0.1940 0.0283 0.8679
Se ×4 at 0.3059 0.4981 0.6481
Se ×4 at 0.0680 0.0429 0.6370
Se ×4 at 0.4346 0.5262 0.8712
O ×4 at 0.0530 0.6357 0.1289
O ×4 at 0.4463 0.1533 0.3885
Volume 148.0 Å³ per formula unit, formation energy -336 kJ/mol

---

### CdS2
Space group Pa-3 (No. 205), 12 atoms in the conventional cell
Cell: a = 6.279 Å
Cd ×4 at 0.0000 0.0000 0.5000
S ×8 at 0.5959 0.4041 0.9041
Volume 61.9 Å³ per formula unit, formation energy -148 kJ/mol

---

### CsCoH18N6Cl4O8
Space group P1 (No. 1), 38 atoms in the conventional cell
Cell: a = 7.441 Å, b = 7.848 Å, c = 9.583 Å, α = 97.54 °, β = 107.36 °, γ = 114.09 °
Cs ×1 at 0.0137 0.5556 0.5614
Co ×1 at 0.8618 0.9504 0.7871
H ×1 at 0.9488 0.6892 0.8721
H ×1 at 0.2132 0.9768 0.8912
H ×1 at 0.9920 0.3133 0.8211
H ×1 at 0.7345 0.1783 0.7022
H ×1 at 0.6935 0.5964 0.7596
H ×1 at 0.2269 0.1754 0.8469
H ×1 at 0.3468 0.9087 0.1243
H ×1 at 0.3044 0.0559 0.2431
H ×1 at 0.5146 0.1504 0.1899
H ×1 at 0.5082 0.0117 0.3079
H ×1 at 0.6172 0.7434 0.0846
H ×1 at 0.2149 0.4694 0.0872
H ×1 at 0.0184 0.3256 0.1320
H ×1 at 0.8778 0.8796 0.2004
H ×1 at 0.7979 0.7548 0.0116
H ×1 at 0.1513 0.2333 0.0527
H ×1 at 0.2690 0.3807 0.2351
H ×1 at 0.7675 0.6350 0.1444
N ×1 at 0.8259 0.7198 0.8331
N ×1 at 0.1514 0.0708 0.8918
N ×1 at 0.8654 0.1778 0.7742
N ×1 at 0.4159 0.0315 0.2154
N ×1 at 0.1635 0.3504 0.1276
N ×1 at 0.7675 0.7561 0.1130
Cl ×1 at 0.2687 0.1547 0.5082
Cl ×1 at 0.7669 0.3719 0.1726
Cl ×1 at 0.2867 0.6714 0.9511
Cl ×1 at 0.5318 0.7494 0.4589
O ×1 at 0.1497 0.1213 0.3455
O ×1 at 0.5678 0.5848 0.4291
O ×1 at 0.6766 0.9096 0.4252
O ×1 at 0.3149 0.6990 0.3711
O ×1 at 0.4851 0.2015 0.5290
O ×1 at 0.1706 0.9807 0.5485
O ×1 at 0.2651 0.3142 0.5965
O ×1 at 0.5647 0.8063 0.6206
Volume 466.6 Å³ per formula unit, formation energy -1489 kJ/mol

---

### Sm2Rh3Ga9
Space group Cmcm (No. 63), 56 atoms in the conventional cell
Cell: a = 12.935 Å, b = 7.525 Å, c = 9.504 Å
Sm ×8 at 0.6645 0.1663 0.7500
Ga ×4 at 0.5000 0.8732 0.7500
Ga ×16 at 0.3336 0.8316 0.9232
Ga ×8 at 0.5000 0.6660 0.4384
Ga ×8 at 0.3957 0.5575 0.7500
Rh ×8 at 0.6710 0.5000 0.0000
Rh ×4 at 0.5000 0.0000 0.0000
Volume 231.2 Å³ per formula unit, formation energy -1103 kJ/mol